Relaxed crystal structures (computed, ±3 kJ/mol per atom)

### Ca4Sb2O
Space group I4/mmm (No. 139), 14 atoms in the conventional cell
Cell: a = 4.666 Å, c = 16.188 Å
Ca ×4 at 0.5000 0.5000 0.1658
Ca ×4 at 0.5000 0.0000 0.0000
Sb ×4 at 0.5000 0.5000 0.3610
O ×2 at 0.0000 0.0000 0.5000
Volume 176.2 Å³ per formula unit, formation energy -1236 kJ/mol
Same arrangement of atoms: Ba4Sb2O, Yb4Sb2O, Sr4As2O, Ba4As2O

### CaSb2O4
Space group C2/m (No. 12), 14 atoms in the conventional cell
Cell: a = 10.977 Å, b = 3.784 Å, c = 6.118 Å, β = 115.81 °
Ca ×2 at 0.0000 0.5000 0.0000
Sb ×4 at 0.2946 0.0000 0.3036
O ×4 at 0.2756 0.0000 0.6407
O ×4 at 0.3687 0.5000 0.9953
Volume 114.4 Å³ per formula unit, formation energy -1329 kJ/mol